Crystal structures (calculated, machine-learned potential, ±0.05 eV/atom)

### SmCo3NiB
Space group P6/mmm (No. 191), 12 atoms in the conventional cell
Cell: a = 5.018 Å, c = 6.883 Å
Sm ×1 at 0.0000 0.0000 0.0000; neighbours 6 Ni at 2.90 Å, 12 Co at 3.20 Å, 2 Sm at 3.44 Å
Sm ×1 at 0.0000 0.0000 0.5000; neighbours 6 B at 2.90 Å, 12 Co at 2.90 Å, 2 Sm at 3.44 Å
Co ×6 at 0.5000 0.5000 0.7105; neighbours 2 B at 2.05 Å, 2 Ni at 2.46 Å, 5 Co at 2.51–2.90 Å, 4 Sm at 2.90–3.20 Å
Ni ×2 at 0.6667 0.3333 0.0000; neighbours 6 Co at 2.46 Å, 3 Ni at 2.90 Å, 3 Sm at 2.90 Å
B ×2 at 0.6667 0.3333 0.5000; neighbours 6 Co at 2.05 Å, 3 Sm at 2.90 Å
Volume 75.1 Å³ per formula unit, formation energy -0.274 eV/atom

### Co4B6O13
Space group I-43m (No. 217), 46 atoms in the conventional cell
Cell: a = 7.456 Å
Co ×8 at 0.3467 0.6533 0.6533; neighbours 4 O at 1.96–1.98 Å
B ×12 at 0.5000 0.7500 0.0000; neighbours 4 O at 1.47 Å
O ×2 at 0.0000 0.0000 0.0000; neighbours 4 Co at 1.98 Å
O ×24 at 0.1408 0.1408 0.5838; neighbours 2 B at 1.47 Å, 1 Co at 1.96 Å
Volume 207.3 Å³ per formula unit, formation energy -2.275 eV/atom

### CoB4O7
Space group Pbca (No. 61), 96 atoms in the conventional cell
Cell: a = 8.085 Å, b = 8.583 Å, c = 13.714 Å
Co ×8 at 0.1115 0.1169 0.3824; neighbours 5 O at 1.98–2.52 Å
B ×8 at 0.6700 0.1350 0.4633; neighbours 3 O at 1.34–1.39 Å
B ×8 at 0.4726 0.0779 0.3337; neighbours 4 O at 1.42–1.54 Å
B ×8 at 0.5338 0.3439 0.2683; neighbours 3 O at 1.34–1.38 Å
B ×8 at 0.4223 0.2985 0.4364; neighbours 4 O at 1.42–1.49 Å
O ×8 at 0.6225 0.0471 0.3873; neighbours 2 B at 1.34–1.44 Å
O ×8 at 0.5693 0.2554 0.4966; neighbours 2 B at 1.39–1.49 Å, 1 Co at 2.02 Å
O ×8 at 0.5216 0.1867 0.2491; neighbours 2 B at 1.38–1.54 Å, 1 Co at 2.03 Å
O ×8 at 0.4801 0.4028 0.3560; neighbours 2 B at 1.38–1.49 Å, 1 Co at 2.01 Å
O ×8 at 0.3191 0.3945 0.4947; neighbours 2 B at 1.36–1.42 Å, 1 Co at 2.52 Å
O ×8 at 0.3513 0.1609 0.3931; neighbours 2 B at 1.44–1.46 Å, 1 Co at 1.98 Å
O ×8 at 0.1004 0.4368 0.3002; neighbours 2 B at 1.34–1.42 Å
Volume 119.0 Å³ per formula unit, formation energy -2.495 eV/atom

### CoBO3
Space group P-1 (No. 2), 10 atoms in the conventional cell
Cell: a = 4.789 Å, b = 5.207 Å, c = 5.444 Å, α = 88.41 °, β = 73.13 °, γ = 65.03 °
Co ×2 at 0.9401 0.6521 0.2603; neighbours 5 O at 1.75–2.04 Å
B ×2 at 0.6188 0.2960 0.2586; neighbours 3 O at 1.36 Å
O ×2 at 0.2931 0.4155 0.3852; neighbours 1 B at 1.37 Å, 2 Co at 1.92–2.03 Å
O ×2 at 0.7613 0.4530 0.1106; neighbours 1 B at 1.38 Å, 2 Co at 1.92–2.04 Å
O ×2 at 0.8069 0.0218 0.2869; neighbours 1 B at 1.36 Å, 1 Co at 1.75 Å
Volume 58.5 Å³ per formula unit, formation energy -1.816 eV/atom

### Co2B2O5
Space group P-1 (No. 2), 18 atoms in the conventional cell
Cell: a = 3.148 Å, b = 6.141 Å, c = 9.232 Å, α = 104.33 °, β = 90.61 °, γ = 92.01 °
Co ×2 at 0.2726 0.7871 0.6417; neighbours 6 O at 1.98–2.26 Å
Co ×2 at 0.7632 0.6279 0.8987; neighbours 6 O at 2.03–2.14 Å
B ×2 at 0.3003 0.3185 0.6449; neighbours 3 O at 1.34–1.41 Å
B ×2 at 0.6660 0.1200 0.8307; neighbours 3 O at 1.35–1.42 Å
O ×2 at 0.7399 0.3044 0.9459; neighbours 1 B at 1.36 Å, 3 Co at 2.07–2.14 Å
O ×2 at 0.7823 0.9068 0.8185; neighbours 1 B at 1.35 Å, 3 Co at 2.03–2.26 Å
O ×2 at 0.2597 0.5240 0.7423; neighbours 1 B at 1.37 Å, 3 Co at 2.05–2.14 Å
O ×2 at 0.4381 0.1394 0.7013; neighbours 2 B at 1.41 Å, 1 Co at 2.14 Å
O ×2 at 0.2268 0.2769 0.4970; neighbours 1 B at 1.34 Å, 2 Co at 1.98–2.03 Å
Volume 86.4 Å³ per formula unit, formation energy -2.087 eV/atom

### CoBO3
Space group C2/c (No. 15), 40 atoms in the conventional cell
Cell: a = 5.186 Å, b = 8.776 Å, c = 9.787 Å, β = 90.64 °
Co ×8 at 0.3384 0.8415 0.1237; neighbours 5 O at 1.77–2.03 Å
B ×8 at 0.3322 0.8258 0.6244; neighbours 3 O at 1.36–1.38 Å
O ×8 at 0.3067 0.7958 0.3266; neighbours 1 B at 1.38 Å, 2 Co at 1.94–2.03 Å
O ×8 at 0.4246 0.8033 0.9265; neighbours 1 B at 1.38 Å, 2 Co at 1.92–2.01 Å
O ×8 at 0.2277 0.9679 0.6241; neighbours 1 B at 1.36 Å, 1 Co at 1.77 Å
Volume 55.7 Å³ per formula unit, formation energy -1.786 eV/atom

### Co3TiB2O8
Space group Pmc2_1 (No. 26), 28 atoms in the conventional cell
Cell: a = 3.096 Å, b = 9.406 Å, c = 9.288 Å
Ti ×2 at 0.5000 0.1879 0.6097; neighbours 6 O at 1.79–2.13 Å
Co ×2 at 0.0000 0.9317 0.3963; neighbours 6 O at 2.00–2.17 Å
Co ×2 at 0.5000 0.5674 0.6040; neighbours 6 O at 2.02–2.15 Å
Co ×2 at 0.0000 0.3169 0.3754; neighbours 6 O at 2.03–2.15 Å
B ×2 at 0.0000 0.6182 0.3302; neighbours 3 O at 1.34–1.43 Å
B ×2 at 0.5000 0.8789 0.6678; neighbours 3 O at 1.35–1.41 Å
O ×2 at 0.0000 0.1278 0.5054; neighbours 2 Ti at 1.91 Å, 2 Co at 2.10–2.15 Å
O ×2 at 0.5000 0.3585 0.5239; neighbours 1 Ti at 1.79 Å, 3 Co at 2.10 Å
O ×2 at 0.0000 0.6202 0.4743; neighbours 1 B at 1.34 Å, 2 Co at 2.02 Å
O ×2 at 0.5000 0.8828 0.5224; neighbours 1 B at 1.35 Å, 2 Co at 2.00 Å
O ×2 at 0.0000 0.7507 0.2547; neighbours 1 B at 1.43 Å, 2 Ti at 2.13 Å, 1 Co at 2.15 Å
O ×2 at 0.5000 0.7508 0.7397; neighbours 1 B at 1.38 Å, 3 Co at 2.10–2.14 Å
O ×2 at 0.0000 0.4952 0.2516; neighbours 1 B at 1.37 Å, 3 Co at 2.03–2.15 Å
O ×2 at 0.5000 0.0079 0.7446; neighbours 1 B at 1.41 Å, 1 Ti at 2.11 Å, 2 Co at 2.17 Å
Volume 135.3 Å³ per formula unit, formation energy -2.220 eV/atom

### CoYB5O10
Space group P2_1/c (No. 14), 68 atoms in the conventional cell
Cell: a = 8.492 Å, b = 7.563 Å, c = 12.201 Å, β = 130.21 °
Y ×4 at 0.0559 0.3168 0.2398; neighbours 10 O at 2.24–2.85 Å
Co ×4 at 0.5308 0.0951 0.1302; neighbours 6 O at 2.04–2.36 Å
B ×4 at 0.4766 0.1887 0.4106; neighbours 3 O at 1.36 Å
B ×4 at 0.1519 0.8988 0.9919; neighbours 3 O at 1.34–1.39 Å
B ×4 at 0.7217 0.9679 0.4443; neighbours 4 O at 1.45–1.50 Å
B ×4 at 0.9153 0.1747 0.3964; neighbours 4 O at 1.45–1.48 Å
B ×4 at 0.3388 0.9263 0.2545; neighbours 4 O at 1.45–1.48 Å
O ×4 at 0.8855 0.0546 0.1289; neighbours 1 B at 1.34 Å, 2 Y at 2.24–2.31 Å
O ×4 at 0.5795 0.8495 0.0725; neighbours 1 B at 1.37 Å, 2 Co at 2.04–2.12 Å, 1 Y at 2.40 Å
O ×4 at 0.6723 0.1261 0.4907; neighbours 2 B at 1.36–1.50 Å, 1 Y at 2.69 Å
O ×4 at 0.9760 0.2697 0.5220; neighbours 2 B at 1.39–1.45 Å, 1 Y at 2.37 Å
O ×4 at 0.0964 0.1091 0.4188; neighbours 2 B at 1.46 Å, 2 Y at 2.53–2.66 Å
O ×4 at 0.7692 0.0275 0.3519; neighbours 2 B at 1.48 Å, 1 Co at 2.15 Å, 1 Y at 2.85 Å
O ×4 at 0.5441 0.8513 0.3618; neighbours 2 B at 1.45 Å, 1 Co at 2.06 Å
O ×4 at 0.3117 0.0922 0.3008; neighbours 2 B at 1.37–1.45 Å, 1 Y at 2.46 Å
O ×4 at 0.3087 0.9671 0.1232; neighbours 2 B at 1.36–1.48 Å, 1 Co at 2.07 Å
O ×4 at 0.1915 0.7940 0.2283; neighbours 2 B at 1.47 Å, 1 Co at 2.36 Å, 1 Y at 2.38 Å
Volume 149.6 Å³ per formula unit, formation energy -2.813 eV/atom

---

Polymorphs of LiCrB2O5 (±7 meV/atom)

A) P2_1/c, 80.7 Å³ per formula unit, relative energy 32 meV/atom; a = 11.867 Å, b = 10.407 Å, c = 5.317 Å, β = 100.3 °
   Li: 4 to 5 O at 2.02–2.39 Å
   Cr: 6 O at 1.93–2.02 Å
   B: 3 O at 1.34–1.43 Å
   O: 1 to 2 B at 1.34–1.43 Å, 0 to 2 Cr at 1.93–2.02 Å, 0 to 2 Li at 2.02–2.39 Å

B) P2_1/c, 83.2 Å³ per formula unit, relative energy 0 meV/atom; a = 6.825 Å, b = 9.428 Å, c = 5.430 Å, β = 107.8 °
   Li: 5 O at 2.02–2.33 Å
   Cr: 6 O at 1.93–2.03 Å
   B: 3 O at 1.34–1.40 Å
   O: 1 to 2 B at 1.34–1.40 Å, 0 to 2 Cr at 1.93–2.03 Å, 0 to 2 Li at 2.02–2.33 Å

---

Crystal structures (±0.04 eV per atom)

### Cr3BO6
Space group Pnma (No. 62), 40 atoms in the conventional cell
Cell: a = 9.847 Å, b = 8.383 Å, c = 4.398 Å
Cr ×4 at 0.0954 0.2500 0.9781; neighbours 6 O at 1.88–2.08 Å
Cr ×8 at 0.6286 0.9303 0.0022; neighbours 6 O at 1.89–2.09 Å
B ×4 at 0.7213 0.7500 0.5793; neighbours 4 O at 1.44–1.51 Å
O ×4 at 0.4188 0.2500 0.2822; neighbours 1 B at 1.51 Å, 3 Cr at 2.02–2.03 Å
O ×8 at 0.9674 0.9186 0.2660; neighbours 3 Cr at 1.88 Å
O ×4 at 0.7771 0.2500 0.7517; neighbours 1 B at 1.44 Å, 3 Cr at 2.06–2.09 Å
O ×8 at 0.7108 0.3902 0.2284; neighbours 1 B at 1.50 Å, 3 Cr at 1.98–2.08 Å
Volume 90.8 Å³ per formula unit, formation energy -24.41 eV per formula unit

### Nd2US5
Space group Pnma (No. 62), 32 atoms in the conventional cell
Cell: a = 11.760 Å, b = 8.069 Å, c = 7.415 Å
Nd ×8 at 0.1766 0.5004 0.5264; neighbours 8 S at 2.86–3.03 Å
U ×4 at 0.0083 0.7500 0.0717; neighbours 8 S at 2.66–3.68 Å
S ×8 at 0.9040 0.9584 0.8344; neighbours 2 U at 2.66–2.73 Å, 2 Nd at 2.86–2.89 Å
S ×4 at 0.1875 0.7500 0.8319; neighbours 1 U at 2.76 Å, 4 Nd at 2.95–3.03 Å
S ×4 at 0.0011 0.7500 0.4562; neighbours 1 U at 2.85 Å, 4 Nd at 2.91–2.93 Å
S ×4 at 0.7841 0.7500 0.1937; neighbours 2 U at 2.79–3.68 Å, 4 Nd at 2.88–2.93 Å
Volume 175.9 Å³ per formula unit, formation energy -17.92 eV per formula unit

---

Crystal structure (±0.03 eV/atom)

CrBO3
Space group R-3c (No. 167), 30 atoms in the conventional cell
Cell: a = 4.566 Å, c = 14.186 Å
Cr ×6 at 0.3333 0.6667 0.1667; neighbours 6 O at 1.99 Å
B ×6 at 0.6667 0.3333 0.0833; neighbours 3 O at 1.38 Å
O ×18 at 0.3655 0.3333 0.0833; neighbours 1 B at 1.38 Å, 2 Cr at 1.99 Å
Volume 42.7 Å³ per formula unit, formation energy -2.560 eV/atom

---

Crystal structure (±0.05 eV per atom)

Mg6CrB
Space group Pmc2_1 (No. 26), 16 atoms in the conventional cell
Cell: a = 3.766 Å, b = 7.088 Å, c = 11.422 Å
Mg ×2 at 0.5000 0.7937 0.4643; neighbours 1 B at 2.54 Å, 8 Mg at 2.92–3.02 Å, 1 Cr at 3.14 Å
Mg ×2 at 0.5000 0.3846 0.2857; neighbours 8 Mg at 3.08–3.49 Å
Mg ×2 at 0.0000 0.5195 0.0358; neighbours 2 Cr at 2.94 Å, 8 Mg at 3.02–3.52 Å
Mg ×2 at 0.0000 0.1052 0.1584; neighbours 2 B at 2.47 Å, 2 Cr at 2.84 Å, 8 Mg at 2.85–3.25 Å
Mg ×2 at 0.0000 0.7375 0.2724; neighbours 2 B at 2.55 Å, 2 Cr at 2.78 Å, 8 Mg at 2.91–3.52 Å
Mg ×2 at 0.0000 0.1022 0.4079; neighbours 2 B at 2.57 Å, 8 Mg at 2.85–3.22 Å, 2 Cr at 2.95 Å
Cr ×2 at 0.5000 0.8211 0.1005; neighbours 1 B at 2.29 Å, 9 Mg at 2.78–3.14 Å
B ×2 at 0.5000 0.9806 0.2750; neighbours 1 Cr at 2.29 Å, 7 Mg at 2.47–2.57 Å
Volume 152.4 Å³ per formula unit, formation energy 2.22 eV per formula unit

---

Polymorphs of Mg14CrB (±2 kcal/mol)

A) P-6m2, 329.8 Å³ per formula unit, relative energy 26.3 kcal/mol; a = 6.227 Å, c = 9.821 Å
   Mg: 10 to 12 Mg at 2.98–3.25 Å, 0 to 2 Cr at 3.08–3.11 Å
   Cr: 12 Mg at 3.08–3.11 Å
B) P1, 338.5 Å³ per formula unit, relative energy 0.0 kcal/mol; a = 5.962 Å, b = 6.540 Å, c = 9.017 Å, α = 85.8 °, β = 85.8 °, γ = 75.2 °
   Mg: 8 to 12 Mg at 2.88–3.52 Å, 0 to 1 B at 2.45–2.66 Å, 0 to 2 Cr at 2.78–3.28 Å
   Cr: 1 B at 2.11 Å, 10 Mg at 2.78–3.28 Å
   B: 1 Cr at 2.11 Å, 7 Mg at 2.45–2.66 Å